# Reaction energies between solids at 0 K (computed, machine-learned potential)

3 Na2Se + 2 LuI3 ⟶ 6 NaI + Lu2Se3   -130 ± 12 kcal/mol
3 CaO + La2S3 ⟶ 3 CaS + La2O3   -26 ± 6 kcal/mol
3 Ag2O + Be3N2 ⟶ 2 Ag3N + 3 BeO   -117 ± 11 kcal/mol
Zr3N4 + 3 HfCl4 ⟶ 3 ZrCl4 + Hf3N4   -2 ± 17 kcal/mol
3 LiF + NdI3 ⟶ 3 LiI + NdF3   -15 ± 1.7 kcal/mol
Cs2Te + ZnSe ⟶ Cs2Se + ZnTe   10 ± 3 kcal/mol

---

3 CdS + 2 GaCl3 → 3 CdCl2 + Ga2S3
Formation energies (kcal/mol): CdS -36.9; GaCl3 -124.8; CdCl2 -94.2; Ga2S3 -100.0.
ΔE = 3×(-94.2) + 1×(-100.0) − 3×(-36.9) − 2×(-124.8) ≈ -22 ± 7 kcal/mol

3 MgI2 + 2 ScBr3 → 3 MgBr2 + 2 ScI3
Formation energies (kcal/mol): MgI2 -87.83; ScBr3 -169.95; MgBr2 -122.37; ScI3 -119.81.
ΔE = 3×(-122.37) + 2×(-119.81) − 3×(-87.83) − 2×(-169.95) ≈ -3 ± 3 kcal/mol

Rb2Se + SrTe → Rb2Te + SrSe
Formation energies (kcal/mol): Rb2Se -86.4; SrTe -93.2; Rb2Te -81.1; SrSe -109.8.
ΔE = 1×(-81.1) + 1×(-109.8) − 1×(-86.4) − 1×(-93.2) ≈ -11 ± 3 kcal/mol

3 SrF2 + 2 ScBr3 → 3 SrBr2 + 2 ScF3
Formation energies (kcal/mol): SrF2 -294.4; ScBr3 -169.9; SrBr2 -169.7; ScF3 -395.0.
ΔE = 3×(-169.7) + 2×(-395.0) − 3×(-294.4) − 2×(-169.9) ≈ -76 ± 3 kcal/mol

---

K2S + MgF2 -> 2 KF + MgS   0.18 ± 0.14 eV
3 Cs2Te + 2 GdBr3 -> 6 CsBr + Gd2Te3   -5.24 ± 0.5 eV
4 ScN + 3 HfCl4 -> 4 ScCl3 + Hf3N4   -3.49 ± 0.8 eV
2 ScI3 + Lu2O3 -> Sc2O3 + 2 LuI3   -1.22 ± 0.2 eV
ZnSe + CdF2 -> ZnF2 + CdSe   -0.36 ± 0.15 eV
3 NaBr + AlF3 -> 3 NaF + AlBr3   3.67 ± 0.07 eV
Cs2S + 2 AgI -> 2 CsI + Ag2S   -2.49 ± 0.16 eV
GaF3 + YBr3 -> GaBr3 + YF3   -1.44 ± 0.06 eV

---

4 YBr3 + 3 HfF4 -> 4 YF3 + 3 HfBr4   1.00 ± 0.2 eV
4 ScCl3 + 3 HfS2 -> 2 Sc2S3 + 3 HfCl4   2.10 ± 0.6 eV